Crystal structure (computed, from a machine-learned potential, ±0.03 eV per atom)

KBi2F7
Space group P1 (No. 1), 10 atoms in the conventional cell
Cell: a = 4.212 Å, b = 4.231 Å, c = 10.494 Å, α = 83.93 °, β = 85.49 °, γ = 60.45 °
K ×1 at 0.6537 0.6424 0.6493; neighbours 10 F at 2.64–3.39 Å
Bi ×1 at 0.9065 0.9414 0.9540; neighbours 6 F at 2.09–2.76 Å
Bi ×1 at 0.3733 0.3298 0.3301; neighbours 7 F at 2.11–2.79 Å
F ×1 at 0.3759 0.2161 0.8862; neighbours 2 Bi at 2.09–2.76 Å, 2 K at 3.39 Å
F ×1 at 0.9879 0.9500 0.7524; neighbours 1 Bi at 2.12 Å, 3 K at 2.64–2.69 Å
F ×1 at 0.9756 0.1216 0.3161; neighbours 2 Bi at 2.24–2.26 Å
F ×1 at 0.3310 0.3334 0.5327; neighbours 1 Bi at 2.12 Å, 3 K at 2.72 Å
F ×1 at 0.6355 0.7704 0.3902; neighbours 3 Bi at 2.11–2.79 Å, 1 K at 2.72 Å
F ×1 at 0.6997 0.5379 0.9563; neighbours 2 Bi at 2.23–2.26 Å, 1 K at 3.21 Å
F ×1 at 0.5375 0.0615 0.1375; neighbours 2 Bi at 2.31 Å
Volume 161.7 Å³ per formula unit, formation energy -25.02 eV per formula unit

### K3Bi2V3O12
Space group C2/c (No. 15), 80 atoms in the conventional cell
Cell: a = 13.898 Å, b = 13.764 Å, c = 7.081 Å, β = 113.00 °
K ×4 at 0.5000 0.5188 0.2500
K ×4 at 0.5000 0.2265 0.7500
K ×4 at 0.5000 0.0000 0.5000
V ×8 at 0.7595 0.1121 0.8629
V ×4 at 0.5000 0.7424 0.7500
Bi ×8 at 0.7668 0.1460 0.3483
O ×8 at 0.4285 0.6652 0.5457
O ×8 at 0.8254 0.8342 0.6014
O ×8 at 0.3522 0.0633 0.6439
O ×8 at 0.8359 0.0221 0.8385
O ×8 at 0.5726 0.1852 0.1666
O ×8 at 0.7337 0.8058 0.1531
Volume 311.7 Å³ per formula unit, formation energy −43.30 eV per formula unit

Crystal structures (±0.05 eV/atom)

### K5Bi4
Space group C2/m (No. 12), 18 atoms in the conventional cell
Cell: a = 12.389 Å, b = 5.495 Å, c = 11.572 Å, β = 111.67 °
K ×4 at 0.0941 0.0000 0.3885; neighbours 7 Bi at 3.61–3.78 Å, 8 K at 4.04–4.78 Å
K ×4 at 0.7546 0.0000 0.1669; neighbours 6 Bi at 3.70–3.77 Å, 9 K at 4.04–4.78 Å
K ×2 at 0.0000 0.0000 0.0000; neighbours 4 Bi at 3.52 Å, 8 K at 4.09–4.21 Å
Bi ×4 at 0.8857 0.5000 0.3900; neighbours 2 Bi at 3.00–3.03 Å, 7 K at 3.61–3.78 Å
Bi ×4 at 0.9540 0.5000 0.1668; neighbours 1 Bi at 3.00 Å, 8 K at 3.52–3.77 Å
Volume 366.1 Å³ per formula unit, formation energy −0.452 eV/atom

---

### Li3CeBi2
Space group P-3m1 (No. 164), 6 atoms in the conventional cell
Cell: a = 4.650 Å, c = 7.447 Å
Li ×2 at 0.6667 0.3333 0.6459; neighbours 4 Bi at 2.78–2.90 Å, 3 Li at 2.90 Å, 3 Ce at 3.76 Å
Li ×1 at 0.0000 0.0000 0.5000; neighbours 6 Li at 2.90 Å, 6 Bi at 3.24 Å, 2 Ce at 3.72 Å
Ce ×1 at 0.0000 0.0000 0.0000; neighbours 6 Bi at 3.30 Å, 8 Li at 3.72–3.76 Å, 6 Ce at 4.65 Å
Bi ×2 at 0.6667 0.3333 0.2571; neighbours 7 Li at 2.78–3.24 Å, 3 Ce at 3.30 Å
Volume 139.4 Å³ per formula unit, formation energy −0.853 eV/atom
Same arrangement of atoms: Li3LaBi2, Li3GdBi2, Li3HoSb2, Li3LaSb2

---

### Li3CrO3
Space group P-31c (No. 163), 28 atoms in the conventional cell
Cell: a = 5.336 Å, c = 9.664 Å
Li ×12 at 0.6803 0.0561 0.0764; neighbours 4 O at 1.84–2.02 Å
Cr ×2 at 0.6667 0.3333 0.7500; neighbours 6 O at 2.01 Å
Cr ×2 at 0.0000 0.0000 0.2500; neighbours 6 O at 2.05 Å
O ×12 at 0.7058 0.0437 0.8680; neighbours 4 Li at 1.84–2.02 Å, 2 Cr at 2.01–2.05 Å
Volume 59.6 Å³ per formula unit, formation energy −2.186 eV/atom
Same arrangement of atoms: Li3InO3

Polymorphs of KBi2F7 (±1.5 kcal/mol)

a) C2, 154.1 Å³ per formula unit, relative energy 10.4 kcal/mol
   K: 7 F at 2.62–2.77 Å
   Bi: 6 to 7 F at 2.08–2.77 Å
   F: 0 to 3 Bi at 2.08–2.77 Å, 0 to 6 K at 2.62–2.77 Å

b) P1, 161.7 Å³ per formula unit, relative energy 0.0 kcal/mol
   K: 10 F at 2.64–3.39 Å
   Bi: 6 to 7 F at 2.09–2.79 Å
   F: 1 to 3 Bi at 2.09–2.79 Å, 0 to 3 K at 2.64–3.39 Å

Polymorphs of K5Bi4 (±6 kJ/mol)

1) Cm, 366.0 Å³ per formula unit, relative energy 0.0 kJ/mol; a = 12.387 Å, b = 5.495 Å, c = 11.573 Å, β = 111.7 °
   K: 4 to 7 Bi at 3.52–3.78 Å, 8 to 9 K at 4.04–4.78 Å
   Bi: 1 to 2 Bi at 3.00–3.03 Å, 7 to 8 K at 3.52–3.78 Å

2) C2/m, 366.1 Å³ per formula unit, relative energy 0.0 kJ/mol; a = 12.389 Å, b = 5.495 Å, c = 11.572 Å, β = 111.7 °
   K: 4 to 7 Bi at 3.52–3.78 Å, 8 to 9 K at 4.04–4.78 Å
   Bi: 1 to 2 Bi at 3.00–3.03 Å, 7 to 8 K at 3.52–3.78 Å

Polymorphs of LaFe5Bi4O15 (±4 kcal/mol)

a) P1, 304.9 Å³ per formula unit, relative energy 0.0 kcal/mol; a = 5.552 Å, b = 5.574 Å, c = 22.936 Å, α = 83.1 °, β = 83.1 °, γ = 60.2 °
   La: 12 O at 2.41–3.17 Å
   Fe: 6 O at 1.92–2.13 Å
   Bi: 6 O at 2.23–2.55 Å
   O: 2 Fe at 1.92–2.13 Å, 1 to 2 Bi at 2.23–2.55 Å, 0 to 2 La at 2.41–3.17 Å

b) P1, 305.1 Å³ per formula unit, relative energy 1.4 kcal/mol; a = 5.544 Å, b = 9.628 Å, c = 12.506 Å, α = 97.4 °, β = 102.8 °, γ = 106.7 °
   La: 12 O at 2.42–3.23 Å
   Fe: 6 O at 1.91–2.15 Å
   Bi: 6 O at 2.19–2.67 Å
   O: 2 Fe at 1.91–2.15 Å, 1 to 2 Bi at 2.19–2.67 Å, 0 to 2 La at 2.42–3.23 Å

Crystal structures (±0.05 eV/atom)

La2Bi2Ti3O12
Space group Fmm2 (No. 42), 76 atoms in the conventional cell
Cell: a = 5.409 Å, b = 32.644 Å, c = 5.417 Å
La ×8; neighbours 12 O at 2.51–2.87 Å
Ti ×4; neighbours 6 O at 1.91 Å
Ti ×8; neighbours 6 O at 1.77–2.27 Å
Bi ×8; neighbours 7 O at 2.18–2.91 Å
O ×16; neighbours 2 Ti at 1.95–1.97 Å, 2 La at 2.51 Å
O ×8; neighbours 2 Ti at 1.91–2.27 Å, 4 La at 2.71 Å
O ×8; neighbours 4 Bi at 2.18–2.42 Å
O ×8; neighbours 1 Ti at 1.77 Å, 3 Bi at 2.43–2.91 Å
O ×8; neighbours 2 Ti at 1.91 Å, 4 La at 2.86 Å
Volume 239.2 Å³ per formula unit, formation energy -2.961 eV/atom

TbAu2
Space group I4/mmm (No. 139), 6 atoms in the conventional cell
Cell: a = 3.684 Å, c = 8.982 Å
Tb ×2; neighbours 10 Au at 2.99–3.01 Å, 4 Tb at 3.68 Å
Au ×4; neighbours 5 Tb at 2.99–3.01 Å, 5 Au at 3.00 Å
Volume 61.0 Å³ per formula unit, formation energy -0.811 eV/atom
Same arrangement of atoms: ScAu2, ZrAu2, TiAu2, DyAg2

Na9Zn8Ta4P9S9O72
Space group P1 (No. 1), 111 atoms in the conventional cell
Cell: a = 8.690 Å, b = 8.706 Å, c = 21.666 Å, α = 89.72 °, β = 89.63 °, γ = 60.12 °
Na: neighbours 6 to 9 O at 2.29–3.03 Å
Ta: neighbours 6 O at 1.89–2.06 Å
Zn: neighbours 5 to 6 O at 1.92–2.33 Å
P: neighbours 4 O at 1.48–1.62 Å
S: neighbours 4 O at 1.43–1.54 Å
O: neighbours 0 to 1 S at 1.43–1.54 Å, 0 to 1 Zn at 1.92–2.33 Å, 0 to 3 Na at 2.29–3.03 Å, 0 to 1 P at 1.48–1.62 Å, 0 to 1 Ta at 1.89–2.06 Å
Volume 1421.1 Å³ per formula unit, formation energy -2.213 eV/atom

CsMg14Nb
Space group P-6m2 (No. 187), 16 atoms in the conventional cell
Cell: a = 6.520 Å, c = 10.539 Å
Cs ×1; neighbours 18 Mg at 3.26–4.53 Å
Mg ×3; neighbours 10 Mg at 3.15–3.45 Å, 2 Cs at 3.26 Å
Mg ×3; neighbours 10 Mg at 3.03–3.34 Å, 2 Nb at 3.26 Å
Mg ×6; neighbours 1 Nb at 3.02 Å, 10 Mg at 3.03–3.45 Å, 1 Cs at 3.47 Å
Mg ×2; neighbours 12 Mg at 3.18–3.31 Å, 3 Cs at 4.53 Å
Nb ×1; neighbours 12 Mg at 3.02–3.26 Å
Volume 387.9 Å³ per formula unit, formation energy 0.250 eV/atom

LiVOF3
Space group P2_1 (No. 4), 24 atoms in the conventional cell
Cell: a = 5.050 Å, b = 5.640 Å, c = 9.830 Å, β = 96.70 °
Li ×2; neighbours 3 F at 1.83–2.09 Å, 2 O at 2.19–2.32 Å
Li ×2; neighbours 3 F at 1.82–1.97 Å, 2 O at 2.13–2.25 Å
V ×2; neighbours 2 O at 1.66–2.19 Å, 4 F at 1.81–2.01 Å
V ×2; neighbours 2 O at 1.66–2.08 Å, 4 F at 1.88–2.00 Å
O ×2; neighbours 2 V at 1.66–2.19 Å, 2 Li at 2.19–2.32 Å
O ×2; neighbours 2 V at 1.66–2.08 Å, 2 Li at 2.13–2.25 Å
F ×2; neighbours 1 V at 1.81 Å, 1 Li at 1.82 Å
F ×2; neighbours 1 Li at 1.83 Å, 1 V at 1.84 Å
F ×2; neighbours 2 V at 1.91–2.01 Å
F ×2; neighbours 2 V at 1.95–2.00 Å
F ×2; neighbours 1 V at 1.88 Å, 2 Li at 1.91–2.09 Å
F ×2; neighbours 2 Li at 1.87–1.97 Å, 1 V at 1.92 Å
Volume 69.5 Å³ per formula unit, formation energy -2.879 eV/atom

Sm2AgSb3
Space group Cm (No. 8), 12 atoms in the conventional cell
Cell: a = 23.491 Å, b = 4.204 Å, c = 3.286 Å, β = 97.34 °
Sm ×2; neighbours 8 Sb at 3.22–3.38 Å, 5 Sm at 3.29–4.20 Å
Sm ×2; neighbours 8 Sb at 3.19–3.41 Å, 5 Sm at 3.29–4.20 Å, 2 Ag at 3.86 Å
Ag ×2; neighbours 4 Sb at 2.73–2.80 Å, 2 Ag at 3.29 Å, 2 Sm at 3.86 Å
Sb ×2; neighbours 2 Ag at 2.73 Å, 4 Sm at 3.19 Å, 2 Sb at 3.29 Å
Sb ×2; neighbours 2 Ag at 2.79 Å, 4 Sm at 3.22 Å, 2 Sb at 3.29 Å
Sb ×2; neighbours 2 Sb at 3.29 Å, 8 Sm at 3.32–3.41 Å
Volume 160.9 Å³ per formula unit, formation energy -0.676 eV/atom

Polymorphs of LaBiO3 (±0.8 kcal/mol)

a) R3c, 84.7 Å³ per formula unit, relative energy 0.0 kcal/mol
   La: 6 O at 2.37–2.51 Å
   Bi: 6 O at 2.16–2.67 Å
   O: 2 Bi at 2.16–2.67 Å, 2 La at 2.37–2.51 Å
b) R-3, 85.7 Å³ per formula unit, relative energy 0.3 kcal/mol
   La: 6 O at 2.36–2.51 Å
   Bi: 6 O at 2.16–2.69 Å
   O: 2 Bi at 2.16–2.69 Å, 2 La at 2.36–2.51 Å

Crystal structures (±5 kJ/mol per atom)

### LaBiSe2O
Space group C2/m (No. 12), 20 atoms in the conventional cell
Cell: a = 5.828 Å, b = 5.811 Å, c = 14.559 Å, β = 91.11 °
La ×4 at 0.2463 0.0000 0.9165
Bi ×4 at 0.7672 0.5000 0.3673
Se ×4 at 0.7586 0.5000 0.1870
Se ×4 at 0.7584 0.5000 0.6044
O ×4 at 0.0000 0.2497 0.0000
Volume 123.2 Å³ per formula unit, formation energy -900 kJ/mol

---

### LiMgTl2
Space group Fm-3m (No. 225), 16 atoms in the conventional cell
Cell: a = 7.014 Å
Li ×4 at 0.0000 0.5000 0.5000
Mg ×4 at 0.5000 0.5000 0.5000
Tl ×8 at 0.2500 0.2500 0.7500
Volume 86.3 Å³ per formula unit, formation energy -76 kJ/mol

---

### Ca4ZrTi3Si4O20
Space group P1 (No. 1), 32 atoms in the conventional cell
Cell: a = 6.564 Å, b = 7.118 Å, c = 8.743 Å, α = 89.38 °, β = 89.14 °, γ = 66.42 °
Ca ×1 at 0.4946 0.7326 0.3349
Ca ×1 at 0.0031 0.7242 0.8322
Ca ×1 at 0.5062 0.2835 0.6637
Ca ×1 at 0.9953 0.2548 0.1693
Zr ×1 at 0.5017 0.0030 0.9986
Ti ×1 at 0.9985 0.9840 0.5065
Ti ×1 at 0.5005 0.5028 0.0007
Ti ×1 at 0.0002 0.4841 0.4947
Si ×1 at 0.4996 0.2515 0.3211
Si ×1 at 0.9959 0.2539 0.8151
Si ×1 at 0.4986 0.7521 0.6788
Si ×1 at 0.0061 0.7455 0.1853
O ×1 at 0.8139 0.4222 0.9281
O ×1 at 0.3144 0.4223 0.4311
O ×1 at 0.8320 0.9014 0.0644
O ×1 at 0.3144 0.9043 0.5615
O ×1 at 0.1898 0.5794 0.0724
O ×1 at 0.6819 0.5811 0.5679
O ×1 at 0.1713 0.0995 0.9354
O ×1 at 0.6841 0.1019 0.4390
O ×1 at 0.6075 0.8783 0.7794
O ×1 at 0.1001 0.8801 0.2918
O ×1 at 0.6080 0.3732 0.2084
O ×1 at 0.1053 0.3815 0.7077
O ×1 at 0.3944 0.1211 0.2211
O ×1 at 0.8981 0.1224 0.7094
O ×1 at 0.3902 0.6300 0.7912
O ×1 at 0.8943 0.6191 0.2909
O ×1 at 0.5029 0.2650 0.9184
O ×1 at 0.0059 0.2519 0.4293
O ×1 at 0.4981 0.7398 0.0800
O ×1 at 0.9930 0.7533 0.5719
Volume 374.4 Å³ per formula unit, formation energy -10561 kJ/mol

Polymorphs of Mg6LaBi (±7 meV/atom)

a) Amm2, 207.1 Å³ per formula unit, energy above the lowest 0 meV/atom
   La: 14 Mg at 3.33–4.33 Å, 2 Bi at 3.34 Å, 2 La at 4.99 Å
   Mg: 6 Mg at 2.94–3.38 Å, 2 Bi at 3.19 Å, 2 La at 3.56–3.59 Å
   Mg: 8 Mg at 3.12–3.27 Å, 2 La at 3.33 Å
   Mg: 7 Mg at 3.04–3.33 Å, 1 Bi at 3.07 Å, 2 La at 3.34 Å
   Mg: 8 Mg at 3.12–3.38 Å, 2 Bi at 3.40 Å, 4 La at 4.33 Å
   Bi: 8 Mg at 3.07–3.40 Å, 2 La at 3.34 Å

b) Amm2, 206.7 Å³ per formula unit, energy above the lowest 2 meV/atom
   La: 2 Bi at 3.21 Å, 10 Mg at 3.33–3.50 Å
   Mg: 8 Mg at 3.16–3.30 Å, 2 Bi at 3.38–3.52 Å, 2 La at 3.40–3.50 Å
   Mg: 6 Mg at 3.13–3.33 Å, 2 Bi at 3.34 Å, 2 La at 3.36 Å
   Mg: 8 Mg at 3.16–3.23 Å, 2 La at 3.33 Å
   Mg: 8 Mg at 3.22–3.33 Å, 2 Bi at 3.27 Å
   Bi: 2 La at 3.21 Å, 10 Mg at 3.27–3.52 Å